# Relaxed crystal structure (calculated, ±5 kJ/mol per atom)

### Ba3BiP
Space group Cm (No. 8), 10 atoms in the conventional cell
Cell: a = 8.597 Å, b = 8.545 Å, c = 6.128 Å, β = 90.75 °
Ba ×4 at 0.2475 0.2467 0.4653
Ba ×2 at 0.5246 0.0000 0.9969
Bi ×2 at 0.9813 0.0000 0.0642
P ×2 at 0.4989 0.0000 0.5079
Volume 225.1 Å³ per formula unit, formation energy -491 kJ/mol